Crystal structures of Ba2SmWO6 (computed, from a machine-learned potential, ±6 kJ/mol)

A) Pn-3, 151.4 Å³ per formula unit, energy above the lowest 0.0 kJ/mol
   Ba: 12 O at 3.00 Å
   Ba: 12 O at 2.96–3.03 Å
   Sm: 6 O at 2.27 Å
   W: 6 O at 1.96 Å
   O: 1 W at 1.96 Å, 1 Sm at 2.27 Å, 4 Ba at 2.96–3.03 Å
B) Fm-3m, 151.4 Å³ per formula unit, energy above the lowest 0.0 kJ/mol
   Ba: 12 O at 3.00 Å
   Sm: 6 O at 2.27 Å
   W: 6 O at 1.96 Å
   O: 1 W at 1.96 Å, 1 Sm at 2.27 Å, 4 Ba at 3.00 Å

---

SmYR2 in Fm-3m (No. 225): R = Al, In and Tl (±1.2 kcal/mol per atom)

| compound | a (Å) | volume per formula unit (Å³) | R–Sm distance (Å) | formation energy from the elements (kcal/mol) |
| --- | --- | --- | --- | --- |
| SmYAl2 | 7.215 | 93.9 | 3.12 | -42 |
| SmYIn2 | 7.509 | 105.8 | 3.25 | -55 |
| SmYTl2 | 7.552 | 107.7 | 3.27 | -51 |